Lowest-energy products of mixtures of solids, 0 K (computed)

CoF2 + Mo: no products of lower energy found
KF + Rh: no products of lower energy found
Tm2O3 + Sr: no products of lower energy found
3 TmI3 + Y = 3 TmI2 + YI3   -75 ± 6 kcal/mol
PtS2 + 4 Na = Pt + 2 Na2S   -152 ± 6 kcal/mol
SrI2 + AsI3: no products of lower energy found
RuCl3 + Dy = Ru + DyCl3   -181 ± 2 kcal/mol
ZnBr2 + RuBr3: no products of lower energy found


2 CoF3 + U → Co + CoF2 + UF4   -1019 ± 17 kJ/mol
TiSe2 + PtSe2: no products of lower energy found
SnBr2 + HfBr4: no products of lower energy found
Gd2S3 + TiS2: no products of lower energy found
YI3 + Ga: no products of lower energy found
NaI + Hg: no products of lower energy found
ThI4 + InI3: no products of lower energy found
CeN + DyN: no products of lower energy found